Crystal structure (calculated, machine-learned potential, ±0.03 eV per atom)

CoV2O8
Space group Pnma (No. 62), 44 atoms in the conventional cell
Cell: a = 5.530 Å, b = 10.302 Å, c = 11.494 Å
V ×8 at 0.6821 0.4655 0.8305; neighbours 4 O at 1.65–1.78 Å
Co ×4 at 0.4765 0.2500 0.0443; neighbours 6 O at 1.70–1.90 Å
O ×8 at 0.6163 0.3802 0.9479; neighbours 1 V at 1.65 Å, 1 Co at 1.90 Å
O ×8 at 0.6593 0.6240 0.8570; neighbours 1 V at 1.67 Å, 1 Co at 1.88 Å
O ×8 at 0.4785 0.4247 0.7190; neighbours 2 V at 1.76–1.78 Å
O ×4 at 0.2236 0.2500 0.9603; neighbours 1 Co at 1.70 Å
O ×4 at 0.7354 0.2500 0.1251; neighbours 1 Co at 1.71 Å
Volume 163.7 Å³ per formula unit, formation energy -15.49 eV per formula unit